## Crystal structures (calculated, from a machine-learned potential, ±3 kJ/mol per atom)

### Li9Co5Mn2O16
Space group Cm (No. 8), 64 atoms in the conventional cell
Cell: a = 18.907 Å, b = 2.816 Å, c = 9.771 Å, β = 94.94 °
Li ×2 at 0.1226 0.0000 0.1993
Li ×2 at 0.3848 0.5000 0.3259
Li ×2 at 0.1097 0.5000 0.4491
Li ×2 at 0.3907 0.0000 0.5530
Li ×2 at 0.1184 0.0000 0.6768
Li ×2 at 0.3741 0.5000 0.7992
Li ×2 at 0.1233 0.5000 0.9224
Li ×2 at 0.3778 0.0000 0.0675
Li ×2 at 0.4999 0.5000 0.4999
Mn ×2 at 0.0003 0.0000 0.0003
Mn ×2 at 0.2496 0.5000 0.1249
Co ×2 at 0.4998 0.0000 0.2554
Co ×2 at 0.2502 0.0000 0.3770
Co ×2 at 0.2501 0.5000 0.6249
Co ×2 at 0.0004 0.5000 0.7450
Co ×2 at 0.2506 0.0000 0.8743
O ×2 at 0.0564 0.5000 0.0863
O ×2 at 0.3039 0.0000 0.2130
O ×2 at 0.0564 0.0000 0.3332
O ×2 at 0.3027 0.5000 0.4669
O ×2 at 0.0604 0.5000 0.6080
O ×2 at 0.3035 0.0000 0.7198
O ×2 at 0.0555 0.0000 0.8478
O ×2 at 0.3051 0.5000 0.9706
O ×2 at 0.1959 0.5000 0.2791
O ×2 at 0.4400 0.0000 0.3938
O ×2 at 0.1974 0.0000 0.5318
O ×2 at 0.4437 0.5000 0.6682
O ×2 at 0.1978 0.5000 0.7854
O ×2 at 0.4444 0.0000 0.9142
O ×2 at 0.1945 0.0000 0.0345
O ×2 at 0.4449 0.5000 0.1525
Volume 259.2 Å³ per formula unit, formation energy -5716 kJ/mol

### Li7Co3Mn2O12
Space group C2/m (No. 12), 48 atoms in the conventional cell
Cell: a = 4.963 Å, b = 2.802 Å, c = 28.829 Å, β = 90.86 °
Li ×4 at 0.3460 0.0000 0.0840
Li ×4 at 0.0127 0.0000 0.7401
Li ×4 at 0.3381 0.0000 0.5800
Li ×2 at 0.5000 0.5000 0.0000
Mn ×4 at 0.1711 0.5000 0.1755
Co ×4 at 0.1763 0.5000 0.6600
Co ×2 at 0.0000 0.0000 0.5000
O ×4 at 0.0271 0.0000 0.1382
O ×4 at 0.3271 0.0000 0.9541
O ×4 at 0.1886 0.5000 0.7848
O ×4 at 0.0050 0.0000 0.6250
O ×4 at 0.3287 0.0000 0.4651
O ×4 at 0.1524 0.5000 0.3051
Volume 200.4 Å³ per formula unit, formation energy -4147 kJ/mol